Crystal structures (calculated, ±1.2 kcal/mol per atom)

### YV6Sn6
Space group P6/mmm (No. 191), 13 atoms in the conventional cell
Cell: a = 5.490 Å, c = 9.147 Å
Y ×1 at 0.0000 0.0000 0.0000; neighbours 8 Sn at 3.05–3.17 Å, 12 V at 3.56 Å
V ×6 at 0.5000 0.0000 0.7519; neighbours 4 V at 2.75 Å, 6 Sn at 2.77–2.85 Å, 2 Y at 3.56 Å
Sn ×2 at 0.0000 0.0000 0.6665; neighbours 6 V at 2.85 Å, 1 Sn at 3.05 Å, 1 Y at 3.05 Å
Sn ×2 at 0.3333 0.6667 0.5000; neighbours 6 V at 2.80 Å, 3 Sn at 3.17 Å
Sn ×2 at 0.3333 0.6667 0.0000; neighbours 6 V at 2.77 Å, 3 Sn at 3.17 Å, 3 Y at 3.17 Å
Volume 238.8 Å³ per formula unit, formation energy -104 kcal/mol
Same arrangement of atoms: ErMn6Sn6, DyMn6Sn6, MgMn6Sn6, TbNb6Sn6

### Cu2In2O5
Space group Pna2_1 (No. 33), 36 atoms in the conventional cell
Cell: a = 10.512 Å, b = 3.269 Å, c = 12.243 Å
In ×4 at 0.0377 0.2910 0.1702; neighbours 6 O at 2.12–2.24 Å
In ×4 at 0.2123 0.2888 0.5004; neighbours 6 O at 2.12–2.23 Å
Cu ×4 at 0.2589 0.8461 0.2826; neighbours 4 O at 1.92–1.96 Å
Cu ×4 at 0.9915 0.8360 0.3884; neighbours 4 O at 1.92–1.96 Å
O ×4 at 0.4217 0.2758 0.0295; neighbours 1 Cu at 1.96 Å, 3 In at 2.12–2.22 Å
O ×4 at 0.4288 0.7111 0.2380; neighbours 2 Cu at 1.92–1.96 Å, 2 In at 2.16 Å
O ×4 at 0.1244 0.2050 0.3358; neighbours 2 Cu at 1.95 Å, 2 In at 2.23 Å
O ×4 at 0.3214 0.7958 0.4331; neighbours 2 Cu at 1.92–1.96 Å, 2 In at 2.14–2.18 Å
O ×4 at 0.3285 0.2914 0.6416; neighbours 1 Cu at 1.96 Å, 3 In at 2.12–2.19 Å
Volume 105.2 Å³ per formula unit, formation energy -296 kcal/mol

### MgCo2Fe3SbP6O24
Space group P1 (No. 1), 37 atoms in the conventional cell
Cell: a = 8.642 Å, b = 8.649 Å, c = 8.758 Å, α = 119.42 °, β = 90.08 °, γ = 119.96 °
Mg ×1 at 0.9886 0.9775 0.9659; neighbours 6 O at 2.07–2.16 Å
Fe ×1 at 0.3627 0.7247 0.0880; neighbours 6 O at 1.94–2.07 Å
Fe ×1 at 0.2378 0.4764 0.7132; neighbours 6 O at 1.95–2.01 Å, 1 Co at 2.58 Å
Fe ×1 at 0.6369 0.2741 0.9108; neighbours 6 O at 1.92–2.10 Å
Co ×1 at 0.1188 0.2364 0.3558; neighbours 6 O at 2.01–2.28 Å, 1 Fe at 2.58 Å
Co ×1 at 0.4982 0.9954 0.4906; neighbours 6 O at 2.12–2.32 Å
Sb ×1 at 0.8391 0.6778 0.5161; neighbours 3 O at 2.01 Å
P ×1 at 0.4354 0.4662 0.2059; neighbours 4 O at 1.51–1.57 Å
P ×1 at 0.7390 0.1757 0.2089; neighbours 4 O at 1.51–1.57 Å
P ×1 at 0.0309 0.7697 0.2044; neighbours 4 O at 1.51–1.57 Å
P ×1 at 0.9437 0.2015 0.7419; neighbours 4 O at 1.50–1.57 Å
P ×1 at 0.2588 0.8000 0.7425; neighbours 4 O at 1.50–1.57 Å
P ×1 at 0.5407 0.4838 0.7409; neighbours 4 O at 1.50–1.57 Å
O ×1 at 0.6652 0.1614 0.0427; neighbours 1 P at 1.51 Å, 1 Fe at 1.92 Å
O ×1 at 0.8808 0.5458 0.0367; neighbours 1 P at 1.51 Å, 1 Fe at 1.92 Å
O ×1 at 0.4926 0.3737 0.0383; neighbours 1 P at 1.51 Å, 1 Fe at 1.92 Å
O ×1 at 0.2346 0.2939 0.1751; neighbours 1 P at 1.53 Å, 1 Co at 2.01 Å, 1 Mg at 2.15 Å
O ×1 at 0.5732 0.5448 0.3782; neighbours 1 P at 1.53 Å, 1 Sb at 2.01 Å
O ×1 at 0.4454 0.6711 0.2522; neighbours 1 P at 1.57 Å, 1 Fe at 1.94 Å, 1 Co at 2.32 Å
O ×1 at 0.8810 0.1171 0.1769; neighbours 1 P at 1.53 Å, 1 Co at 2.01 Å, 1 Mg at 2.16 Å
O ×1 at 0.5800 0.0248 0.2536; neighbours 1 P at 1.57 Å, 1 Fe at 1.95 Å, 1 Co at 2.28 Å
O ×1 at 0.0083 0.1811 0.5699; neighbours 1 P at 1.57 Å, 1 Fe at 1.95 Å, 1 Co at 2.26 Å
O ×1 at 0.2261 0.8061 0.2512; neighbours 1 P at 1.57 Å, 1 Fe at 1.94 Å, 1 Co at 2.32 Å
O ×1 at 0.9403 0.0585 0.7931; neighbours 1 P at 1.50 Å, 1 Mg at 2.07 Å
O ×1 at 0.1740 0.5643 0.5704; neighbours 1 P at 1.57 Å, 1 Fe at 1.95 Å, 1 Co at 2.28 Å
O ×1 at 0.8303 0.4046 0.3832; neighbours 1 P at 1.53 Å, 1 Sb at 2.02 Å
O ×1 at 0.0591 0.9398 0.1737; neighbours 1 P at 1.53 Å, 1 Co at 2.01 Å, 1 Mg at 2.14 Å
O ×1 at 0.7509 0.1636 0.7034; neighbours 1 P at 1.53 Å, 1 Fe at 2.10 Å, 1 Co at 2.12 Å
O ×1 at 0.9719 0.8036 0.3764; neighbours 1 P at 1.53 Å, 1 Sb at 2.02 Å
O ×1 at 0.4138 0.9544 0.7042; neighbours 1 P at 1.53 Å, 1 Fe at 2.09 Å, 1 Co at 2.13 Å
O ×1 at 0.1186 0.8537 0.7930; neighbours 1 P at 1.50 Å, 1 Mg at 2.08 Å
O ×1 at 0.5406 0.2912 0.7030; neighbours 1 P at 1.53 Å, 1 Fe at 2.10 Å, 1 Co at 2.13 Å
O ×1 at 0.3883 0.3963 0.5691; neighbours 1 P at 1.57 Å, 1 Fe at 1.95 Å, 1 Co at 2.25 Å
O ×1 at 0.7344 0.6741 0.7902; neighbours 1 P at 1.50 Å, 1 Mg at 2.09 Å
O ×1 at 0.4537 0.5595 0.8947; neighbours 1 P at 1.56 Å, 2 Fe at 2.01–2.07 Å
O ×1 at 0.1064 0.4423 0.8950; neighbours 1 P at 1.56 Å, 2 Fe at 2.01–2.06 Å
O ×1 at 0.3373 0.7900 0.8957; neighbours 1 P at 1.56 Å, 2 Fe at 2.01–2.06 Å
Volume 466.9 Å³ per formula unit, formation energy -1828 kcal/mol

### V16O3
Space group I4/mmm (No. 139), 76 atoms in the conventional cell
Cell: a = 11.756 Å, c = 6.874 Å
V ×8 at 0.7449 0.2551 0.5000; neighbours 1 O at 2.06 Å, 12 V at 2.58–3.00 Å
V ×8 at 0.5000 0.2497 0.5000; neighbours 2 O at 2.08 Å, 14 V at 2.70–3.44 Å
V ×8 at 0.5000 0.7531 0.0000; neighbours 14 V at 2.56–3.44 Å
V ×16 at 0.3744 0.8744 0.2500; neighbours 1 O at 2.09 Å, 8 V at 2.68–2.70 Å
V ×16 at 0.8731 0.8731 0.2880; neighbours 1 O at 1.98 Å, 8 V at 2.56–2.89 Å
V ×4 at 0.5000 0.0000 0.5000; neighbours 2 O at 1.72 Å, 12 V at 2.70–2.94 Å
V ×2 at 0.0000 0.0000 0.5000; neighbours 14 V at 2.56–3.44 Å
V ×2 at 0.5000 0.5000 0.5000; neighbours 4 O at 2.01 Å, 14 V at 2.89–3.44 Å
O ×8 at 0.6210 0.6210 0.5000; neighbours 6 V at 1.98–2.08 Å
O ×4 at 0.5000 0.0000 0.7500; neighbours 6 V at 1.72–2.09 Å
Volume 237.5 Å³ per formula unit, formation energy -287 kcal/mol

### ZnLaAsO
Space group P4/nmm (No. 129), 8 atoms in the conventional cell, origin choice 2
Cell: a = 4.081 Å, c = 9.011 Å
La ×2 at 0.2500 0.2500 0.1344; neighbours 4 O at 2.37 Å, 4 As at 3.37 Å, 4 Zn at 3.88 Å
Zn ×2 at 0.2500 0.7500 0.5000; neighbours 4 As at 2.56 Å, 4 Zn at 2.89 Å, 4 La at 3.88 Å
As ×2 at 0.7500 0.7500 0.3282; neighbours 4 Zn at 2.56 Å, 4 La at 3.37 Å
O ×2 at 0.2500 0.7500 0.0000; neighbours 4 La at 2.37 Å
Volume 75.0 Å³ per formula unit, formation energy -193 kcal/mol
Same arrangement of atoms: SrZnAsF, SmFeAsO, SrMnPF, NdMnAsO

### Mg3Si4
Space group P1 (No. 1), 14 atoms in the conventional cell
Cell: a = 3.924 Å, b = 7.313 Å, c = 9.718 Å, α = 78.79 °, β = 80.07 °, γ = 89.64 °
Mg ×1 at 0.7579 0.1141 0.2031; neighbours 6 Si at 2.80–3.09 Å, 3 Mg at 3.36–3.51 Å
Mg ×1 at 0.6506 0.2145 0.6038; neighbours 6 Si at 2.66–3.08 Å, 2 Mg at 3.00–3.33 Å
Mg ×1 at 0.7926 0.6638 0.0196; neighbours 7 Si at 2.68–2.92 Å, 3 Mg at 3.10–3.22 Å
Mg ×1 at 0.3421 0.4003 0.8852; neighbours 7 Si at 2.66–3.13 Å, 3 Mg at 3.17–3.33 Å
Mg ×1 at 0.1296 0.8521 0.4579; neighbours 6 Si at 2.67–3.14 Å, 4 Mg at 3.36–3.49 Å
Mg ×1 at 0.6623 0.5200 0.3467; neighbours 7 Si at 2.67–3.00 Å, 5 Mg at 3.00–3.51 Å
Si ×1 at 0.1680 0.9638 0.7508; neighbours 3 Si at 2.37–2.43 Å, 3 Mg at 2.66–3.14 Å
Si ×1 at 0.9592 0.6636 0.7407; neighbours 3 Si at 2.37–2.47 Å, 4 Mg at 2.68–3.06 Å
Si ×1 at 0.1916 0.2238 0.3833; neighbours 1 Si at 2.39 Å, 7 Mg at 2.67–3.02 Å
Si ×1 at 0.2428 0.4322 0.1581; neighbours 2 Si at 2.39–2.47 Å, 7 Mg at 2.67–3.09 Å
Si ×1 at 0.3031 0.9655 0.9853; neighbours 4 Si at 2.35–2.45 Å, 4 Mg at 2.92–3.13 Å
Si ×1 at 0.2104 0.7528 0.2039; neighbours 2 Si at 2.35–2.47 Å, 5 Mg at 2.67–2.81 Å
Si ×1 at 0.5263 0.5916 0.6097; neighbours 2 Si at 2.41–2.47 Å, 5 Mg at 2.67–3.03 Å
Si ×1 at 0.8234 0.1418 0.8987; neighbours 3 Si at 2.36–2.45 Å, 4 Mg at 2.66–3.00 Å
Volume 134.7 Å³ per formula unit, formation energy 18 kcal/mol

### Li3VF6
Space group C2/m (No. 12), 20 atoms in the conventional cell
Cell: a = 4.826 Å, b = 8.346 Å, c = 4.840 Å, β = 90.02 °
Li ×4 at 0.0000 0.3349 0.5000; neighbours 6 F at 2.01–2.05 Å
Li ×2 at 0.5000 0.5000 0.5000; neighbours 6 F at 1.88 Å
V ×2 at 0.5000 0.5000 0.0000; neighbours 6 F at 1.94–1.97 Å
F ×8 at 0.1532 0.1548 0.7429; neighbours 3 Li at 1.90–2.05 Å, 1 V at 1.94 Å
F ×4 at 0.1889 0.5000 0.7353; neighbours 3 Li at 1.88–2.01 Å, 1 V at 1.97 Å
Volume 97.5 Å³ per formula unit, formation energy -720 kcal/mol

### SrMg14NiO16
Space group Pmmm (No. 47), 32 atoms in the conventional cell
Cell: a = 4.317 Å, b = 8.502 Å, c = 8.514 Å
Sr ×1 at 0.5000 0.5000 0.5000; neighbours 6 O at 2.16–2.31 Å
Mg ×1 at 0.5000 0.0000 0.0000; neighbours 6 O at 2.08–2.16 Å
Mg ×1 at 0.5000 0.5000 0.0000; neighbours 6 O at 1.95–2.16 Å
Mg ×2 at 0.0000 0.7603 0.5000; neighbours 6 O at 2.04–2.21 Å
Mg ×2 at 0.0000 0.7516 0.0000; neighbours 6 O at 2.11–2.16 Å
Mg ×2 at 0.0000 0.0000 0.2500; neighbours 6 O at 2.12–2.16 Å
Mg ×2 at 0.0000 0.5000 0.2405; neighbours 6 O at 2.05–2.21 Å
Mg ×4 at 0.5000 0.7560 0.2447; neighbours 6 O at 2.07–2.18 Å
Ni ×1 at 0.5000 0.0000 0.5000; neighbours 6 O at 1.95–2.17 Å
O ×2 at 0.5000 0.0000 0.2447; neighbours 5 Mg at 2.07–2.16 Å, 1 Ni at 2.17 Å
O ×2 at 0.5000 0.5000 0.2285; neighbours 5 Mg at 1.95–2.18 Å, 1 Sr at 2.31 Å
O ×4 at 0.0000 0.7504 0.2503; neighbours 6 Mg at 2.12–2.16 Å
O ×1 at 0.0000 0.0000 0.5000; neighbours 4 Mg at 2.04–2.13 Å, 2 Ni at 2.16 Å
O ×1 at 0.0000 0.5000 0.5000; neighbours 2 Sr at 2.16 Å, 4 Mg at 2.21 Å
O ×1 at 0.0000 0.0000 0.0000; neighbours 6 Mg at 2.11–2.16 Å
O ×1 at 0.0000 0.5000 0.0000; neighbours 6 Mg at 2.05–2.16 Å
O ×2 at 0.5000 0.7707 0.5000; neighbours 1 Ni at 1.95 Å, 4 Mg at 2.16–2.18 Å, 1 Sr at 2.30 Å
O ×2 at 0.5000 0.7545 0.0000; neighbours 6 Mg at 2.08–2.16 Å
Volume 312.5 Å³ per formula unit, formation energy -2148 kcal/mol